# Crystal structures (calculated, ±1.2 kcal/mol per atom)

### CuSm2Se2O
Space group Imm2 (No. 44), 12 atoms in the conventional cell
Cell: a = 3.927 Å, b = 4.195 Å, c = 14.459 Å
Sm ×2; neighbours 2 O at 2.19 Å, 6 Se at 3.13–3.24 Å
Sm ×2; neighbours 1 O at 2.19 Å, 6 Se at 2.99–3.24 Å
Cu ×2; neighbours 3 Se at 2.35 Å
Se ×2; neighbours 1 Cu at 2.35 Å, 6 Sm at 2.99–3.13 Å
Se ×2; neighbours 2 Cu at 2.35 Å, 6 Sm at 3.24 Å
O ×2; neighbours 3 Sm at 2.19 Å
Volume 119.1 Å³ per formula unit, formation energy -285 kcal/mol

---

### Na10InTa7Si12O48
Space group P1 (No. 1), 234 atoms in the conventional cell
Cell: a = 8.926 Å, b = 15.435 Å, c = 21.987 Å, α = 89.95 °, β = 89.97 °, γ = 89.99 °
Na: neighbours 6 to 8 O at 2.31–3.02 Å
Ta: neighbours 6 O at 1.88–2.06 Å
In: neighbours 6 O at 2.08–2.19 Å
Si: neighbours 4 O at 1.59–1.66 Å
O: neighbours 1 Si at 1.59–1.66 Å, 0 to 1 Ta at 1.88–2.06 Å, 0 to 3 Na at 2.31–3.02 Å, 0 to 1 In at 2.08–2.19 Å
Volume 1009.8 Å³ per formula unit, formation energy -5290 kcal/mol

---

### CeEu2VO6
Space group Fm-3m (No. 225), 40 atoms in the conventional cell
Cell: a = 8.190 Å
Ce ×4; neighbours 6 O at 2.18 Å
Eu ×8; neighbours 12 O at 2.90 Å
V ×4; neighbours 6 O at 1.92 Å
O ×24; neighbours 1 V at 1.92 Å, 1 Ce at 2.18 Å, 4 Eu at 2.90 Å
Volume 137.3 Å³ per formula unit, formation energy -724 kcal/mol
Same arrangement of atoms: Rb2AgBiF6, Cs2LiSbI6, Cs2AgAsBr6, Cs2GaAuCl6

---

### Sr2YBi2O7
Space group Cm (No. 8), 48 atoms in the conventional cell
Cell: a = 7.803 Å, b = 28.653 Å, c = 5.403 Å, β = 133.45 °
Sr ×4; neighbours 4 O at 2.37–2.47 Å
Sr ×4; neighbours 4 O at 2.35–2.53 Å
Y ×4; neighbours 8 O at 2.29–2.48 Å
Bi ×4; neighbours 5 O at 2.12–2.62 Å
Bi ×4; neighbours 5 O at 2.07–2.30 Å
O ×2; neighbours 4 Sr at 2.37–2.40 Å
O ×2; neighbours 4 Sr at 2.35–2.46 Å
O ×4; neighbours 2 Bi at 2.07–2.62 Å, 2 Y at 2.30–2.34 Å
O ×4; neighbours 2 Bi at 2.14–2.30 Å, 2 Y at 2.46 Å
O ×4; neighbours 2 Bi at 2.12–2.30 Å, 2 Y at 2.40–2.48 Å
O ×4; neighbours 2 Bi at 2.08–2.56 Å, 2 Y at 2.29–2.35 Å
O ×4; neighbours 1 Bi at 2.16 Å, 2 Sr at 2.47–2.53 Å
O ×4; neighbours 1 Bi at 2.13 Å, 2 Sr at 2.40–2.44 Å
Volume 219.3 Å³ per formula unit, formation energy -583 kcal/mol

---

### LiMn2PO5
Space group Pna2_1 (No. 33), 36 atoms in the conventional cell
Cell: a = 8.424 Å, b = 7.573 Å, c = 6.391 Å
Li ×4; neighbours 4 O at 1.93–2.09 Å
Mn ×4; neighbours 6 O at 2.09–2.31 Å
Mn ×4; neighbours 5 O at 2.01–2.47 Å
P ×4; neighbours 4 O at 1.52–1.54 Å
O ×4; neighbours 1 P at 1.52 Å, 1 Li at 1.94 Å, 1 Mn at 2.10 Å
O ×4; neighbours 1 P at 1.54 Å, 1 Li at 1.93 Å, 2 Mn at 2.13–2.26 Å
O ×4; neighbours 1 P at 1.54 Å, 1 Li at 2.09 Å, 2 Mn at 2.11–2.28 Å
O ×4; neighbours 1 Li at 1.95 Å, 3 Mn at 2.01–2.16 Å
O ×4; neighbours 1 P at 1.54 Å, 3 Mn at 2.18–2.47 Å
Volume 101.9 Å³ per formula unit, formation energy -496 kcal/mol

---

### Li19Mn4P8O35F
Space group P1 (No. 1), 67 atoms in the conventional cell
Cell: a = 6.664 Å, b = 10.482 Å, c = 10.502 Å, α = 82.13 °, β = 71.70 °, γ = 71.80 °
Li: neighbours 3 to 6 O at 1.82–2.46 Å, 0 to 1 F at 2.13–2.32 Å
Mn: neighbours 5 to 6 O at 1.79–2.15 Å, 0 to 1 F at 1.93 Å
P: neighbours 4 O at 1.51–1.56 Å
O: neighbours 0 to 1 P at 1.51–1.56 Å, 1 to 3 Li at 1.82–2.46 Å, 0 to 2 Mn at 1.79–2.15 Å
F: neighbours 2 Mn at 1.93 Å, 2 Li at 2.13–2.32 Å
Volume 661.0 Å³ per formula unit, formation energy -3937 kcal/mol

---

### CeHfO4
Space group P2_1 (No. 4), 48 atoms in the conventional cell
Cell: a = 7.376 Å, b = 10.559 Å, c = 7.403 Å, β = 90.00 °
Ce ×2; neighbours 8 O at 2.20–2.47 Å
Ce ×2; neighbours 8 O at 2.21–2.46 Å
Ce ×2; neighbours 8 O at 2.22–2.47 Å
Ce ×2; neighbours 8 O at 2.22–2.46 Å
Hf ×2; neighbours 8 O at 2.13–2.34 Å
Hf ×2; neighbours 8 O at 2.05–2.80 Å
Hf ×2; neighbours 8 O at 2.07–2.45 Å
Hf ×2; neighbours 8 O at 2.08–2.43 Å
O ×2; neighbours 2 Hf at 2.13–2.17 Å, 2 Ce at 2.46 Å
O ×2; neighbours 2 Hf at 2.13–2.24 Å, 2 Ce at 2.25–2.46 Å
O ×2; neighbours 2 Hf at 2.12–2.34 Å, 2 Ce at 2.23–2.41 Å
O ×2; neighbours 4 Hf at 2.05–2.45 Å
O ×2; neighbours 4 Ce at 2.21–2.31 Å
O ×2; neighbours 2 Hf at 2.12–2.34 Å, 2 Ce at 2.24–2.41 Å
O ×2; neighbours 2 Hf at 2.13–2.24 Å, 2 Ce at 2.25–2.46 Å
O ×2; neighbours 2 Hf at 2.14–2.32 Å, 2 Ce at 2.20–2.42 Å
O ×2; neighbours 2 Hf at 2.14–2.32 Å, 2 Ce at 2.20–2.43 Å
O ×2; neighbours 4 Hf at 2.07–2.80 Å
O ×2; neighbours 2 Ce at 2.23 Å, 2 Hf at 2.26–2.31 Å
O ×2; neighbours 2 Hf at 2.13–2.28 Å, 2 Ce at 2.28–2.47 Å
O ×2; neighbours 4 Ce at 2.22–2.38 Å
O ×2; neighbours 2 Hf at 2.14 Å, 2 Ce at 2.40–2.47 Å
O ×2; neighbours 2 Hf at 2.13–2.29 Å, 2 Ce at 2.28–2.46 Å
O ×2; neighbours 2 Ce at 2.21 Å, 2 Hf at 2.31 Å
Volume 72.1 Å³ per formula unit, formation energy -522 kcal/mol

---

### Pd3Cd
Space group R-3m (No. 166), 12 atoms in the conventional cell
Cell: a = 2.839 Å, c = 26.603 Å
Cd ×3; neighbours 6 Pd at 2.76 Å, 6 Cd at 2.84 Å
Pd ×6; neighbours 9 Pd at 2.75–2.84 Å, 3 Cd at 2.76 Å
Pd ×3; neighbours 12 Pd at 2.75–2.84 Å
Volume 61.9 Å³ per formula unit, formation energy -15 kcal/mol
Same arrangement of atoms: Mn3Ga, FePd3, FeNi3, VNi3


# Crystal structure (±0.05 eV/atom)

Cs2V5H5O16
Space group P2_1/c (No. 14), 112 atoms in the conventional cell
Cell: a = 9.996 Å, b = 14.068 Å, c = 11.425 Å, β = 108.23 °
Cs ×4 at 0.3160 0.1332 0.9557; neighbours 13 O at 3.05–3.93 Å
Cs ×4 at 0.0723 0.7730 0.9139; neighbours 8 O at 3.03–3.58 Å
V ×4 at 0.3072 0.4013 0.0709; neighbours 6 O at 1.60–2.25 Å
V ×4 at 0.3356 0.3878 0.8180; neighbours 6 O at 1.60–2.27 Å
V ×4 at 0.3734 0.5879 0.2245; neighbours 6 O at 1.59–2.34 Å
V ×4 at 0.3895 0.5878 0.9591; neighbours 6 O at 1.68–2.13 Å
V ×4 at 0.5979 0.4307 0.3010; neighbours 6 O at 1.60–2.29 Å
H ×4 at 0.0923 0.5262 0.8659; neighbours 1 O at 0.97 Å
H ×4 at 0.0054 0.5729 0.6740; neighbours 1 O at 0.98 Å
H ×4 at 0.0706 0.4630 0.1581; neighbours 1 O at 0.97 Å
H ×4 at 0.4507 0.2781 0.2290; neighbours 1 O at 0.99 Å
H ×4 at 0.0722 0.5315 0.5829; neighbours 1 O at 0.97 Å
O ×4 at 0.1884 0.3202 0.0348; neighbours 1 V at 1.60 Å, 2 Cs at 3.13–3.18 Å
O ×4 at 0.2443 0.4870 0.1522; neighbours 2 V at 1.75–1.92 Å, 1 Cs at 3.72 Å
O ×4 at 0.4339 0.3475 0.2215; neighbours 1 H at 0.99 Å, 2 V at 1.94–1.99 Å, 1 Cs at 3.26 Å
O ×4 at 0.2657 0.4753 0.9227; neighbours 3 V at 1.92–1.99 Å
O ×4 at 0.4380 0.3449 0.9846; neighbours 3 V at 1.89–2.03 Å, 1 Cs at 3.20 Å
O ×4 at 0.4924 0.5010 0.1137; neighbours 6 V at 2.06–2.34 Å
O ×4 at 0.2123 0.3099 0.7821; neighbours 1 V at 1.60 Å, 2 Cs at 3.06–3.15 Å
O ×4 at 0.2772 0.4757 0.6909; neighbours 2 V at 1.80–1.86 Å, 1 Cs at 3.22 Å
O ×4 at 0.4669 0.3370 0.7568; neighbours 2 V at 1.82–1.87 Å, 1 Cs at 3.32 Å
O ×4 at 0.2823 0.6491 0.2889; neighbours 1 V at 1.59 Å, 1 Cs at 3.09 Å
O ×4 at 0.4735 0.5082 0.3445; neighbours 2 V at 1.81–1.84 Å, 2 Cs at 3.05–3.12 Å
O ×4 at 0.3084 0.6389 0.0529; neighbours 2 V at 1.69–2.00 Å, 1 Cs at 3.05 Å
O ×4 at 0.6781 0.3643 0.1815; neighbours 2 V at 1.68–2.02 Å, 1 Cs at 3.58 Å
O ×4 at 0.6652 0.3703 0.4236; neighbours 1 V at 1.60 Å, 3 Cs at 3.03–3.93 Å
O ×4 at 0.9891 0.0663 0.6725; neighbours 2 H at 0.97 Å, 2 Cs at 3.07–3.93 Å
O ×4 at 0.9963 0.5728 0.5862; neighbours 2 H at 0.97 Å, 2 Cs at 3.12–3.18 Å
Volume 381.5 Å³ per formula unit, formation energy -2.064 eV/atom